Crystal structures (computed, from a machine-learned potential, ±5 kJ/mol per atom)

### La3Co4Sn13
Space group Pm-3n (No. 223), 40 atoms in the conventional cell
Cell: a = 9.579 Å
La ×6 at 0.5000 0.0000 0.7500; neighbours 12 Sn at 3.33–3.40 Å, 4 Co at 3.39 Å, 2 La at 4.79 Å
Co ×8 at 0.7500 0.7500 0.2500; neighbours 6 Sn at 2.60 Å, 3 La at 3.39 Å
Sn ×24 at 0.3434 0.8022 0.5000; neighbours 2 Co at 2.60 Å, 4 Sn at 3.00–3.26 Å, 3 La at 3.33–3.40 Å
Sn ×2 at 0.0000 0.0000 0.0000; neighbours 12 Sn at 3.26 Å
Volume 439.5 Å³ per formula unit, formation energy -899 kJ/mol

### La2CoSn4
Space group Amm2 (No. 38), 14 atoms in the conventional cell
Cell: a = 4.499 Å, b = 4.563 Å, c = 17.319 Å
La ×2 at 0.5000 0.0000 0.8970; neighbours 10 Sn at 3.29–3.48 Å, 1 Co at 3.54 Å, 6 La at 4.25–4.56 Å
La ×2 at 0.0000 0.5000 0.6054; neighbours 10 Sn at 3.35–3.67 Å, 4 Co at 3.54 Å, 6 La at 4.25–4.56 Å
Co ×2 at 0.5000 0.0000 0.6928; neighbours 5 Sn at 2.49–2.55 Å, 5 La at 3.54 Å
Sn ×2 at 0.5000 0.0000 0.5489; neighbours 1 Co at 2.49 Å, 2 Sn at 2.94 Å, 6 La at 3.35–3.48 Å
Sn ×2 at 0.0000 0.5000 0.9394; neighbours 2 Sn at 2.94 Å, 6 La at 3.29–3.67 Å
Sn ×2 at 0.5000 0.5000 0.7583; neighbours 2 Co at 2.55 Å, 4 Sn at 3.20 Å, 4 La at 3.31–3.47 Å
Sn ×2 at 0.0000 0.0000 0.7580; neighbours 2 Co at 2.52 Å, 4 Sn at 3.20 Å, 4 La at 3.29–3.49 Å
Volume 177.8 Å³ per formula unit, formation energy -484 kJ/mol

### La6Co13Sn
Space group I4/mcm (No. 140), 80 atoms in the conventional cell
Cell: a = 8.041 Å, c = 23.372 Å
La ×8 at 0.5000 0.5000 0.1017; neighbours 12 Co at 2.97–3.25 Å, 1 Sn at 3.47 Å, 5 La at 3.54–4.76 Å
La ×16 at 0.6628 0.1628 0.3184; neighbours 4 Co at 2.96–3.35 Å, 2 Sn at 3.41 Å, 10 La at 3.54–4.26 Å
Co ×4 at 0.5000 0.0000 0.5000; neighbours 12 Co at 2.37–2.43 Å
Co ×16 at 0.2123 0.0645 0.5000; neighbours 10 Co at 2.37–2.54 Å, 2 La at 2.97 Å
Co ×16 at 0.6771 0.1771 0.4448; neighbours 9 Co at 2.39–2.58 Å, 3 La at 2.96–3.16 Å
Co ×16 at 0.8855 0.3855 0.4122; neighbours 7 Co at 2.43–2.60 Å, 5 La at 3.15–3.35 Å
Sn ×4 at 0.0000 0.0000 0.2500; neighbours 10 La at 3.41–3.47 Å
Volume 377.8 Å³ per formula unit, formation energy -308 kJ/mol

### La3Co2Sn7
Space group Cmmm (No. 65), 24 atoms in the conventional cell
Cell: a = 4.584 Å, b = 27.427 Å, c = 4.587 Å
La ×2 at 0.0000 0.0000 0.5000; neighbours 12 Sn at 3.24–3.37 Å, 2 Co at 3.49 Å, 4 La at 4.58 Å
La ×4 at 0.5000 0.8156 0.0000; neighbours 10 Sn at 3.37–3.53 Å, 4 Co at 3.60 Å, 6 La at 4.27–4.59 Å
Co ×4 at 0.0000 0.8726 0.5000; neighbours 5 Sn at 2.49–2.51 Å, 5 La at 3.49–3.60 Å
Sn ×4 at 0.0000 0.7820 0.5000; neighbours 1 Co at 2.49 Å, 2 Sn at 2.89 Å, 6 La at 3.37–3.53 Å
Sn ×4 at 0.0000 0.9101 0.0000; neighbours 2 Co at 2.51 Å, 6 Sn at 3.24–3.37 Å, 4 La at 3.37–3.46 Å
Sn ×2 at 0.5000 0.0000 0.0000; neighbours 4 La at 3.24 Å, 8 Sn at 3.37 Å
Sn ×4 at 0.0000 0.5901 0.5000; neighbours 2 Co at 2.51 Å, 6 Sn at 3.24–3.37 Å, 4 La at 3.37–3.46 Å
Volume 288.4 Å³ per formula unit, formation energy -792 kJ/mol